Bond lengths by coordination number (computed)

| bond | neighbours | average length, median (Å) | average length, middle 80% (Å) | crystals | example |
| --- | --- | --- | --- | --- | --- |
| Be–O | 6 | 1.78 | 1.74–1.81 | 21 | BeThO3 |
| Mg–O | 6 | 2.08 | 2.04–2.15 | 3995 | Mg6TiVO8 |
| Ca–O | 6 | 2.33 | 2.25–2.41 | 1535 | BaCaMn4O8 |
| Sr–O | 6 | 2.47 | 2.27–2.58 | 281 | BaSrEuSeO6 |
| Ba–O | 6 | 2.68 | 2.49–2.78 | 137 | BaSb2O6 |

* * *

| bond | neighbours | average length, median (Å) | average length, middle 80% (Å) | crystals | example |
| --- | --- | --- | --- | --- | --- |
| Mg–S | 6 | 2.57 | 2.50–2.64 | 142 | MgMo2W2Te4S4 |
| Ca–S | 6 | 2.81 | 2.73–2.92 | 62 | Sr3CaS4 |
| Sr–S | 6 | 2.97 | 2.91–2.99 | 13 | Sr4MgFe2S2O6 |
| Ba–S | 6 | 3.13 | 3.09–3.18 | 10 | Ba2SnS4 |